Relaxed crystal structures (computed, machine-learned potential, ±0.03 eV per atom)

C2S3
Space group P2_1/c (No. 14), 20 atoms in the conventional cell
Cell: a = 5.873 Å, b = 6.442 Å, c = 10.646 Å, β = 109.18 °
C ×4 at 0.0722 0.5066 0.4616; neighbours 1 C at 1.36 Å, 2 S at 1.73 Å
C ×4 at 0.2142 0.3188 0.1049; neighbours 3 S at 1.65–1.73 Å
S ×4 at 0.0237 0.7150 0.3535; neighbours 2 C at 1.73 Å
S ×4 at 0.3648 0.5246 0.1808; neighbours 1 C at 1.65 Å
S ×4 at 0.7148 0.8130 0.0192; neighbours 2 C at 1.73 Å
Volume 95.1 Å³ per formula unit, formation energy 1.52 eV per formula unit

---

C3S4
Space group P2_1/c (No. 14), 56 atoms in the conventional cell
Cell: a = 7.883 Å, b = 9.717 Å, c = 13.759 Å, β = 106.96 °
C ×4 at 0.0065 0.0713 0.5987; neighbours 1 C at 1.37 Å, 2 S at 1.72–1.74 Å
C ×4 at 0.0655 0.1454 0.5306; neighbours 2 C at 1.37–1.43 Å, 1 S at 1.76 Å
C ×4 at 0.1273 0.2821 0.5575; neighbours 1 C at 1.43 Å, 2 S at 1.66–1.73 Å
C ×4 at 0.4286 0.8541 0.4910; neighbours 1 C at 1.37 Å, 2 S at 1.73–1.75 Å
C ×4 at 0.4430 0.9211 0.5806; neighbours 2 C at 1.37–1.43 Å, 1 S at 1.76 Å
C ×4 at 0.3885 0.8495 0.6569; neighbours 1 C at 1.43 Å, 2 S at 1.66–1.72 Å
S ×4 at 0.9213 0.9047 0.5898; neighbours 2 C at 1.74 Å
S ×4 at 0.0158 0.1501 0.7125; neighbours 1 C at 1.72 Å, 1 S at 2.06 Å
S ×4 at 0.1243 0.3296 0.6780; neighbours 1 C at 1.73 Å, 1 S at 2.06 Å
S ×4 at 0.1968 0.3867 0.4820; neighbours 1 C at 1.66 Å
S ×4 at 0.4798 0.9110 0.3825; neighbours 2 C at 1.75–1.76 Å
S ×4 at 0.3459 0.6882 0.4803; neighbours 1 C at 1.73 Å, 1 S at 2.05 Å
S ×4 at 0.3112 0.6859 0.6225; neighbours 1 C at 1.72 Å, 1 S at 2.05 Å
S ×4 at 0.3939 0.9138 0.7699; neighbours 1 C at 1.66 Å
Volume 126.0 Å³ per formula unit, formation energy 2.01 eV per formula unit

---

C2S3
Space group P2_1/c (No. 14), 40 atoms in the conventional cell
Cell: a = 7.422 Å, b = 10.416 Å, c = 9.816 Å, β = 105.99 °
C ×4 at 0.6115 0.9169 0.3380; neighbours 1 C at 1.42 Å, 2 S at 1.66–1.73 Å
C ×4 at 0.2163 0.0202 0.4252; neighbours 1 C at 1.37 Å, 2 S at 1.73 Å
C ×4 at 0.1187 0.7852 0.4521; neighbours 3 S at 1.64–1.76 Å
C ×4 at 0.2830 0.5093 0.0662; neighbours 2 C at 1.37–1.42 Å, 1 S at 1.73 Å
S ×4 at 0.0938 0.9000 0.3167; neighbours 2 C at 1.73–1.76 Å
S ×4 at 0.5235 0.9385 0.1647; neighbours 1 C at 1.66 Å
S ×4 at 0.5806 0.7773 0.4247; neighbours 1 C at 1.73 Å, 1 S at 2.08 Å
S ×4 at 0.7330 0.6705 0.1284; neighbours 1 C at 1.73 Å, 1 S at 2.08 Å
S ×4 at 0.0400 0.6373 0.4262; neighbours 1 C at 1.64 Å
S ×4 at 0.2359 0.6607 0.1196; neighbours 2 C at 1.73 Å
Volume 91.2 Å³ per formula unit, formation energy 1.36 eV per formula unit

---

Ta2CS2
Space group R-3m (No. 166), 15 atoms in the conventional cell
Cell: a = 3.266 Å, c = 25.463 Å
Ta ×6 at 0.6667 0.3333 0.9535; neighbours 3 C at 2.23 Å, 3 S at 2.48 Å
C ×3 at 0.0000 0.0000 0.0000; neighbours 6 Ta at 2.23 Å
S ×6 at 0.0000 0.0000 0.7762; neighbours 3 Ta at 2.48 Å
Volume 78.4 Å³ per formula unit, formation energy -5.34 eV per formula unit
Same arrangement of atoms: Y2GeI2, Nb2CS2

* * *

Relaxed crystal structures (±0.05 eV per atom)

Ta2CS2
Space group P-3m1 (No. 164), 5 atoms in the conventional cell
Cell: a = 3.265 Å, c = 8.597 Å
Ta ×2 at 0.6667 0.3333 0.3622; neighbours 3 C at 2.23 Å, 3 S at 2.48 Å
C ×1 at 0.0000 0.0000 0.5000; neighbours 6 Ta at 2.23 Å
S ×2 at 0.3333 0.6667 0.1753; neighbours 3 Ta at 2.48 Å
Volume 79.4 Å³ per formula unit, formation energy -5.32 eV per formula unit

Ta8VC4S8
Space group R-3m (No. 166), 63 atoms in the conventional cell
Cell: a = 6.572 Å, c = 25.596 Å
Ta ×6 at 0.3333 0.6667 0.7884; neighbours 3 C at 2.22 Å, 3 S at 2.52 Å
Ta ×18 at 0.3254 0.1627 0.7883; neighbours 3 C at 2.20–2.26 Å, 3 S at 2.47–2.51 Å
V ×3 at 0.3333 0.6667 0.6667; neighbours 6 S at 2.43 Å
C ×9 at 0.1667 0.3333 0.8333; neighbours 6 Ta at 2.20–2.22 Å
C ×3 at 0.6667 0.3333 0.8333; neighbours 6 Ta at 2.26 Å
S ×6 at 0.3333 0.6667 0.9425; neighbours 3 Ta at 2.47 Å
S ×18 at 0.3374 0.1687 0.9421; neighbours 1 V at 2.43 Å, 3 Ta at 2.51 Å
Volume 319.1 Å³ per formula unit, formation energy -22.74 eV per formula unit

Ti2CS
Space group P6_3/mmc (No. 194), 8 atoms in the conventional cell
Cell: a = 3.195 Å, c = 11.173 Å
Ti ×4 at 0.3333 0.6667 0.4005; neighbours 3 C at 2.15 Å, 3 S at 2.50 Å, 3 Ti at 2.89 Å
C ×2 at 0.0000 0.0000 0.5000; neighbours 6 Ti at 2.15 Å
S ×2 at 0.6667 0.3333 0.2500; neighbours 6 Ti at 2.50 Å
Volume 49.4 Å³ per formula unit, formation energy -5.52 eV per formula unit

U2CS
Space group R-3m (No. 166), 12 atoms in the conventional cell
Cell: a = 3.651 Å, c = 18.832 Å
U ×6 at 0.3333 0.6667 0.9284; neighbours 3 C at 2.50 Å, 3 S at 2.77 Å
C ×3 at 0.3333 0.6667 0.6667; neighbours 6 U at 2.50 Å
S ×3 at 0.6667 0.3333 0.8333; neighbours 6 U at 2.77 Å
Volume 72.5 Å³ per formula unit, formation energy -4.50 eV per formula unit

Zr2CS
Space group P6_3/mmc (No. 194), 8 atoms in the conventional cell
Cell: a = 3.404 Å, c = 12.101 Å
Zr ×4 at 0.3333 0.6667 0.3991; neighbours 3 C at 2.31 Å, 3 S at 2.67 Å
C ×2 at 0.0000 0.0000 0.5000; neighbours 6 Zr at 2.31 Å
S ×2 at 0.6667 0.3333 0.2500; neighbours 6 Zr at 2.67 Å
Volume 60.7 Å³ per formula unit, formation energy -6.29 eV per formula unit

ScC2
Space group R-3m (No. 166), 9 atoms in the conventional cell
Cell: a = 2.712 Å, c = 12.599 Å
Sc ×3 at 0.0000 0.0000 0.0000; neighbours 8 C at 2.33–2.44 Å, 6 Sc at 2.71 Å
C ×6 at 0.0000 0.0000 0.1852; neighbours 3 C at 1.63 Å, 4 Sc at 2.33–2.44 Å
Volume 26.8 Å³ per formula unit, formation energy 0.62 eV per formula unit